Relaxed crystal structure (computed, from a machine-learned potential, ±3 kJ/mol per atom)

La10S14O
Space group I4_1/acd (No. 142), 200 atoms in the conventional cell, origin choice 2
Cell: a = 15.289 Å, c = 20.256 Å
La ×32 at 0.6286 0.9723 0.0467; neighbours 8 S at 2.85–3.47 Å
La ×16 at 0.6345 0.8845 0.6250; neighbours 8 S at 2.89–3.09 Å
La ×32 at 0.3674 0.2561 0.0582; neighbours 1 O at 2.44 Å, 7 S at 2.83–3.42 Å
S ×16 at 0.7500 0.8968 0.5000; neighbours 6 La at 2.89–3.09 Å
S ×32 at 0.1780 0.9075 0.1567; neighbours 6 La at 2.93–3.47 Å
S ×32 at 0.6327 0.2739 0.2521; neighbours 5 La at 2.83–3.42 Å
S ×32 at 0.5386 0.5712 0.6716; neighbours 5 La at 2.89–2.99 Å
O ×8 at 0.5000 0.2500 0.1250; neighbours 4 La at 2.44 Å
Volume 591.9 Å³ per formula unit, formation energy -6279 kJ/mol

---

### AgHgSI
Space group Pmma (No. 51), 16 atoms in the conventional cell
Cell: a = 9.981 Å, b = 4.626 Å, c = 9.891 Å
Ag ×4; neighbours 2 S at 2.54 Å, 2 I at 2.79–3.08 Å
Hg ×2; neighbours 2 S at 2.37 Å, 4 I at 3.21–3.69 Å
Hg ×2; neighbours 2 S at 2.37 Å, 4 I at 3.42 Å
S ×4; neighbours 2 Hg at 2.37 Å, 2 Ag at 2.54 Å
I ×2; neighbours 2 Ag at 3.08 Å, 6 Hg at 3.42–3.69 Å
I ×2; neighbours 2 Ag at 2.79 Å, 2 Hg at 3.21 Å
Volume 114.2 Å³ per formula unit, formation energy -112 kJ/mol